Crystal structures (computed, ±0.03 eV/atom)

### CaCoEuMnO6
Space group P1 (No. 1), 40 atoms in the conventional cell
Cell: a = 7.432 Å, b = 7.461 Å, c = 7.462 Å, α = 90.75 °, β = 90.06 °, γ = 90.08 °
Ca ×1 at 0.4992 0.5318 0.9794
Ca ×1 at 0.0006 0.9735 0.5200
Ca ×1 at 0.5006 0.0213 0.9715
Ca ×1 at 0.0006 0.4711 0.0164
Eu ×1 at 0.9995 0.9797 0.0288
Eu ×1 at 0.9997 0.4810 0.5297
Eu ×1 at 0.4995 0.0248 0.4840
Eu ×1 at 0.5003 0.5168 0.4735
Mn ×1 at 0.2491 0.7481 0.2469
Mn ×1 at 0.2510 0.2502 0.7546
Mn ×1 at 0.7501 0.7509 0.7535
Mn ×1 at 0.7499 0.2505 0.2458
Co ×1 at 0.7494 0.2501 0.7522
Co ×1 at 0.7508 0.7486 0.2489
Co ×1 at 0.2499 0.2501 0.2478
Co ×1 at 0.2502 0.7507 0.7518
O ×1 at 0.2857 0.7980 0.0026
O ×1 at 0.2086 0.2060 0.9984
O ×1 at 0.7146 0.7979 0.9993
O ×1 at 0.7904 0.2060 0.0007
O ×1 at 0.2965 0.5003 0.2119
O ×1 at 0.7027 0.4966 0.2124
O ×1 at 0.2058 0.5000 0.7868
O ×1 at 0.7937 0.5033 0.7875
O ×1 at 0.4997 0.7796 0.2992
O ×1 at 0.5011 0.7089 0.7143
O ×1 at 0.5012 0.1980 0.2265
O ×1 at 0.4978 0.2862 0.7909
O ×1 at 0.2149 0.7024 0.4982
O ×1 at 0.2895 0.2910 0.5008
O ×1 at 0.7857 0.7022 0.4996
O ×1 at 0.7104 0.2910 0.5004
O ×1 at 0.2095 0.9983 0.2923
O ×1 at 0.7920 0.0009 0.2917
O ×1 at 0.2893 0.0014 0.7067
O ×1 at 0.7105 0.9992 0.7061
O ×1 at 0.0015 0.7169 0.2029
O ×1 at 0.9989 0.7979 0.7803
O ×1 at 0.9985 0.2977 0.2813
O ×1 at 0.0009 0.2211 0.7043
Volume 103.4 Å³ per formula unit, formation energy -2.461 eV/atom

### CaCo4EuO12
Space group P4/mmm (No. 123), 18 atoms in the conventional cell
Cell: a = 5.233 Å, c = 7.402 Å
Ca ×1 at 0.0000 0.0000 0.0000
Eu ×1 at 0.5000 0.5000 0.5000
Co ×4 at 0.5000 0.0000 0.7535
O ×8 at 0.7452 0.7452 0.2577
O ×2 at 0.5000 0.0000 0.5000
O ×2 at 0.5000 0.0000 0.0000
Volume 202.7 Å³ per formula unit, formation energy -1.175 eV/atom

### CaCoF4
Space group C2/c (No. 15), 24 atoms in the conventional cell
Cell: a = 11.446 Å, b = 5.295 Å, c = 5.323 Å, β = 113.73 °
Ca ×4 at 0.0000 0.7424 0.2500
Co ×4 at 0.7500 0.7500 0.5000
F ×8 at 0.8605 0.5433 0.8444
F ×8 at 0.6133 0.5592 0.5282
Volume 73.8 Å³ per formula unit, formation energy -3.240 eV/atom

### CaCoF6
Space group R-3 (No. 148), 24 atoms in the conventional cell
Cell: a = 5.060 Å, c = 13.888 Å
Ca ×3 at 0.0000 0.0000 0.5000
Co ×3 at 0.6667 0.3333 0.3333
F ×18 at 0.0406 0.3880 0.5929
Volume 102.6 Å³ per formula unit, formation energy -2.594 eV/atom

### LiCaCoF6
Space group P-31c (No. 163), 18 atoms in the conventional cell
Cell: a = 4.984 Å, c = 9.683 Å
Li ×2 at 0.3333 0.6667 0.2500
Ca ×2 at 0.0000 0.0000 0.0000
Co ×2 at 0.6667 0.3333 0.2500
F ×12 at 0.6522 0.0239 0.3576
Volume 104.1 Å³ per formula unit, formation energy -3.062 eV/atom

### CaCoLaFeO6
Space group Pc (No. 7), 20 atoms in the conventional cell
Cell: a = 5.376 Å, b = 5.366 Å, c = 9.285 Å, β = 125.28 °
Ca ×2 at 0.2567 0.2175 0.7504
La ×2 at 0.7463 0.7297 0.7497
Fe ×2 at 0.9995 0.2506 0.9995
Co ×2 at 0.5000 0.2508 0.5003
O ×2 at 0.8113 0.7436 0.2447
O ×2 at 0.2592 0.5362 0.0355
O ×2 at 0.6770 0.5268 0.4649
O ×2 at 0.2003 0.2402 0.2551
O ×2 at 0.7408 0.0297 0.4713
O ×2 at 0.3091 0.0205 0.0286
Volume 109.3 Å³ per formula unit, formation energy -2.401 eV/atom

### Ca7MgCo7FeO24
Space group P1 (No. 1), 40 atoms in the conventional cell
Cell: a = 7.345 Å, b = 7.357 Å, c = 7.388 Å, α = 89.97 °, β = 89.16 °, γ = 89.95 °
Ca ×1 at 0.2244 0.2507 0.7262
Ca ×1 at 0.2794 0.7490 0.7633
Ca ×1 at 0.7700 0.7489 0.7741
Ca ×1 at 0.2298 0.2523 0.2169
Ca ×1 at 0.2677 0.7502 0.2823
Ca ×1 at 0.7190 0.2497 0.2342
Ca ×1 at 0.7789 0.7492 0.2724
Mg ×1 at 0.7293 0.2511 0.7365
Fe ×1 at 0.9977 0.0005 0.9985
Co ×1 at 0.9958 0.4973 0.9973
Co ×1 at 0.5014 0.9997 0.9984
Co ×1 at 0.5016 0.5000 0.9982
Co ×1 at 0.9958 0.0041 0.5010
Co ×1 at 0.9960 0.4956 0.4997
Co ×1 at 0.5031 0.0019 0.5040
Co ×1 at 0.5034 0.4979 0.5036
O ×1 at 0.9376 0.0539 0.7504
O ×1 at 0.9369 0.4464 0.7492
O ×1 at 0.5449 0.9571 0.7522
O ×1 at 0.5446 0.5425 0.7515
O ×1 at 0.0425 0.9619 0.2456
O ×1 at 0.0446 0.5401 0.2467
O ×1 at 0.4573 0.0440 0.2500
O ×1 at 0.4587 0.4563 0.2505
O ×1 at 0.2468 0.0404 0.9537
O ×1 at 0.2478 0.4584 0.9533
O ×1 at 0.7499 0.9583 0.0447
O ×1 at 0.7493 0.5429 0.0443
O ×1 at 0.2504 0.9747 0.5478
O ×1 at 0.2506 0.5252 0.5471
O ×1 at 0.7519 0.0280 0.4496
O ×1 at 0.7520 0.4708 0.4492
O ×1 at 0.9663 0.2487 0.0460
O ×1 at 0.0297 0.7524 0.9503
O ×1 at 0.5594 0.2496 0.9580
O ×1 at 0.4498 0.7505 0.0317
O ×1 at 0.0394 0.2495 0.4615
O ×1 at 0.9699 0.7505 0.5367
O ×1 at 0.5010 0.2497 0.5660
O ×1 at 0.5255 0.7501 0.4572
Volume 399.2 Å³ per formula unit, formation energy -1.912 eV/atom

### Ca2CoFeO5
Space group Pbcm (No. 57), 72 atoms in the conventional cell
Cell: a = 5.258 Å, b = 10.965 Å, c = 14.978 Å
Ca ×8 at 0.4826 0.2376 0.8932
Ca ×8 at 0.0132 0.4879 0.1067
Fe ×4 at 0.9414 0.2834 0.7500
Fe ×4 at 0.4452 0.4670 0.7500
Co ×4 at 0.9929 0.2500 0.0000
Co ×4 at 0.5000 0.0000 0.0000
O ×4 at 0.5808 0.3064 0.7500
O ×4 at 0.0848 0.4429 0.7500
O ×8 at 0.2411 0.3759 0.9847
O ×8 at 0.7413 0.3739 0.9894
O ×8 at 0.5235 0.5319 0.8592
O ×8 at 0.0107 0.2177 0.8596
Volume 107.9 Å³ per formula unit, formation energy -2.290 eV/atom

Crystal structures (±3 kJ/mol per atom)

Sr5Ca3Co6Fe2O24
Space group P1 (No. 1), 40 atoms in the conventional cell
Cell: a = 7.577 Å, b = 7.581 Å, c = 7.621 Å, α = 89.96 °, β = 89.96 °, γ = 89.95 °
Sr ×1 at 0.5002 0.2528 0.7562; neighbours 12 O at 2.51–2.88 Å
Sr ×1 at 0.0001 0.2464 0.7579; neighbours 12 O at 2.58–2.89 Å
Sr ×1 at 0.5001 0.2541 0.2503; neighbours 12 O at 2.46–2.98 Å
Sr ×1 at 0.9999 0.2477 0.2547; neighbours 12 O at 2.49–3.04 Å
Sr ×1 at 0.4997 0.7511 0.2400; neighbours 12 O at 2.59–2.89 Å
Ca ×1 at 0.5007 0.7584 0.7461; neighbours 12 O at 2.39–2.95 Å
Ca ×1 at 0.9998 0.7460 0.7512; neighbours 12 O at 2.37–2.88 Å
Ca ×1 at 0.9994 0.7481 0.2384; neighbours 12 O at 2.42–2.95 Å
Fe ×1 at 0.7501 0.9977 0.9987; neighbours 6 O at 1.85–1.92 Å
Fe ×1 at 0.2498 0.9974 0.9986; neighbours 6 O at 1.85–1.92 Å
Co ×1 at 0.7505 0.5038 0.9986; neighbours 6 O at 1.80–1.99 Å
Co ×1 at 0.2492 0.5038 0.9989; neighbours 6 O at 1.79–1.99 Å
Co ×1 at 0.7511 0.9978 0.5011; neighbours 6 O at 1.78–2.03 Å
Co ×1 at 0.2493 0.9965 0.5007; neighbours 6 O at 1.78–2.04 Å
Co ×1 at 0.7508 0.5031 0.5012; neighbours 6 O at 1.79–2.04 Å
Co ×1 at 0.2491 0.5019 0.5020; neighbours 6 O at 1.78–2.03 Å
O ×1 at 0.7298 0.0131 0.7572; neighbours 1 Fe at 1.85 Å, 1 Co at 1.96 Å, 2 Sr at 2.51–2.71 Å, 2 Ca at 2.60–2.88 Å
O ×1 at 0.2709 0.0122 0.7574; neighbours 1 Fe at 1.85 Å, 1 Co at 1.97 Å, 2 Sr at 2.52–2.71 Å, 2 Ca at 2.60–2.88 Å
O ×1 at 0.7482 0.4901 0.7632; neighbours 2 Co at 1.80–2.00 Å, 2 Sr at 2.60–2.66 Å, 2 Ca at 2.72–2.77 Å
O ×1 at 0.2513 0.4882 0.7643; neighbours 2 Co at 1.79–2.00 Å, 2 Sr at 2.60–2.64 Å, 2 Ca at 2.73–2.79 Å
O ×1 at 0.7745 0.9755 0.2422; neighbours 1 Fe at 1.87 Å, 1 Co at 1.99 Å, 1 Ca at 2.42 Å, 3 Sr at 2.68–2.96 Å
O ×1 at 0.2252 0.9743 0.2416; neighbours 1 Fe at 1.87 Å, 1 Co at 1.99 Å, 1 Ca at 2.42 Å, 3 Sr at 2.68–2.98 Å
O ×1 at 0.7591 0.5186 0.2372; neighbours 2 Co at 1.82–2.02 Å, 1 Ca at 2.52 Å, 3 Sr at 2.64–2.81 Å
O ×1 at 0.2400 0.5192 0.2367; neighbours 2 Co at 1.82–2.03 Å, 1 Ca at 2.52 Å, 3 Sr at 2.64–2.82 Å
O ×1 at 0.7772 0.2430 0.0142; neighbours 1 Fe at 1.87 Å, 1 Co at 1.99 Å, 4 Sr at 2.49–2.88 Å
O ×1 at 0.2229 0.2428 0.0146; neighbours 1 Fe at 1.88 Å, 1 Co at 1.99 Å, 4 Sr at 2.49–2.88 Å
O ×1 at 0.7144 0.7559 0.9761; neighbours 1 Fe at 1.86 Å, 1 Co at 1.94 Å, 3 Ca at 2.39–2.94 Å, 1 Sr at 2.59 Å
O ×1 at 0.2861 0.7551 0.9755; neighbours 1 Fe at 1.87 Å, 1 Co at 1.93 Å, 3 Ca at 2.39–2.95 Å, 1 Sr at 2.59 Å
O ×1 at 0.7467 0.2349 0.4884; neighbours 2 Co at 1.80–2.04 Å, 4 Sr at 2.61–2.81 Å
O ×1 at 0.2536 0.2651 0.4896; neighbours 2 Co at 1.80–2.04 Å, 4 Sr at 2.61–2.81 Å
O ×1 at 0.7556 0.7638 0.5200; neighbours 2 Co at 1.78–1.98 Å, 3 Ca at 2.56–2.83 Å, 1 Sr at 2.89 Å
O ×1 at 0.2445 0.7357 0.5200; neighbours 2 Co at 1.78–1.98 Å, 3 Ca at 2.56–2.84 Å, 1 Sr at 2.88 Å
O ×1 at 0.4999 0.0250 0.0220; neighbours 2 Fe at 1.91 Å, 3 Sr at 2.46–2.66 Å, 1 Ca at 2.92 Å
O ×1 at 0.0002 0.9629 0.9747; neighbours 2 Fe at 1.92 Å, 2 Ca at 2.37–2.59 Å, 2 Sr at 2.71–3.04 Å
O ×1 at 0.5004 0.4711 0.0081; neighbours 2 Co at 1.91 Å, 3 Sr at 2.47–2.76 Å, 1 Ca at 2.95 Å
O ×1 at 0.9994 0.5464 0.9919; neighbours 2 Co at 1.91 Å, 2 Ca at 2.38–2.42 Å, 2 Sr at 2.89–3.02 Å
O ×1 at 0.4842 0.9917 0.4851; neighbours 2 Co at 1.78–2.03 Å, 3 Sr at 2.61–2.86 Å, 1 Ca at 2.66 Å
O ×1 at 0.0155 0.0002 0.5195; neighbours 2 Co at 1.78–2.01 Å, 2 Sr at 2.61–2.76 Å, 2 Ca at 2.62–2.87 Å
O ×1 at 0.5133 0.5087 0.5002; neighbours 2 Co at 1.80–2.00 Å, 1 Ca at 2.67 Å, 3 Sr at 2.70–2.75 Å
O ×1 at 0.9872 0.5001 0.5059; neighbours 2 Co at 1.79–1.98 Å, 2 Ca at 2.64–2.77 Å, 2 Sr at 2.71 Å
Volume 437.7 Å³ per formula unit, formation energy -7641 kJ/mol

Sr5Ca3Co7FeO20
Space group P1 (No. 1), 144 atoms in the conventional cell
Cell: a = 10.718 Å, b = 11.061 Å, c = 17.240 Å, α = 71.32 °, β = 71.97 °, γ = 89.97 °
Sr: neighbours 9 O at 2.39–3.27 Å
Ca: neighbours 8 O at 2.26–3.05 Å
Fe: neighbours 4 O at 1.85–1.90 Å
Co: neighbours 4 to 6 O at 1.79–2.35 Å
O: neighbours 0 to 2 Co at 1.79–2.35 Å, 0 to 4 Ca at 2.26–3.05 Å, 0 to 4 Sr at 2.39–3.27 Å, 0 to 2 Fe at 1.85–1.90 Å
Volume 457.5 Å³ per formula unit, formation energy -7505 kJ/mol